Crystal structures (calculated, machine-learned potential, ±0.03 eV per atom)

### Na2InNb3Si2P4O24
Space group P1 (No. 1), 108 atoms in the conventional cell
Cell: a = 8.709 Å, b = 8.714 Å, c = 22.196 Å, α = 89.84 °, β = 89.97 °, γ = 60.02 °
Na: neighbours 6 O at 2.29–2.67 Å
Nb: neighbours 6 O at 1.86–2.08 Å
In: neighbours 6 O at 2.02–2.16 Å
Si: neighbours 4 O at 1.56–1.66 Å
P: neighbours 4 O at 1.49–1.58 Å
O: neighbours 0 to 1 P at 1.49–1.58 Å, 0 to 1 In at 2.02–2.16 Å, 0 to 1 Nb at 1.86–2.08 Å, 0 to 1 Si at 1.56–1.66 Å, 0 to 1 Na at 2.29–2.67 Å
Volume 486.4 Å³ per formula unit, formation energy −97.21 eV per formula unit

### Na6In3NbSi2P4O24
Space group P1 (No. 1), 40 atoms in the conventional cell
Cell: a = 8.942 Å, b = 8.948 Å, c = 8.957 Å, α = 60.13 °, β = 60.40 °, γ = 60.18 °
Na ×1 at 0.9986 0.4937 0.9957; neighbours 6 O at 2.40–2.52 Å
Na ×1 at 0.4819 0.9974 0.4828; neighbours 6 O at 2.37–3.00 Å
Na ×1 at 0.4136 0.2631 0.7120; neighbours 6 O at 2.28–2.65 Å
Na ×1 at 0.6259 0.7621 0.2294; neighbours 6 O at 2.37–2.53 Å
Na ×1 at 0.8737 0.1119 0.2687; neighbours 7 O at 2.33–2.89 Å
Na ×1 at 0.0960 0.8822 0.7614; neighbours 8 O at 2.38–2.86 Å
Nb ×1 at 0.3486 0.8507 0.9495; neighbours 6 O at 1.86–2.09 Å
In ×1 at 0.1471 0.6522 0.5562; neighbours 6 O at 2.05–2.24 Å
In ×1 at 0.8505 0.3574 0.4433; neighbours 6 O at 2.11–2.33 Å
In ×1 at 0.6553 0.1545 0.0502; neighbours 6 O at 2.05–2.24 Å
Si ×1 at 0.7515 0.9530 0.7532; neighbours 4 O at 1.59–1.68 Å
Si ×1 at 0.2408 0.0469 0.2653; neighbours 4 O at 1.60–1.71 Å
P ×1 at 0.0447 0.2463 0.7693; neighbours 4 O at 1.52–1.58 Å
P ×1 at 0.9620 0.7458 0.2379; neighbours 4 O at 1.50–1.56 Å
P ×1 at 0.4662 0.5607 0.7313; neighbours 4 O at 1.50–1.56 Å
P ×1 at 0.5374 0.4507 0.2562; neighbours 4 O at 1.51–1.57 Å
O ×1 at 0.2860 0.5577 0.7530; neighbours 1 P at 1.54 Å, 1 In at 2.24 Å, 3 Na at 2.44–2.55 Å
O ×1 at 0.5547 0.9279 0.8089; neighbours 1 Si at 1.68 Å, 1 Nb at 1.89 Å, 2 Na at 2.46–3.00 Å
O ×1 at 0.7144 0.4623 0.2288; neighbours 1 P at 1.53 Å, 1 In at 2.33 Å, 3 Na at 2.39–2.63 Å
O ×1 at 0.4291 0.0657 0.2174; neighbours 1 Si at 1.60 Å, 1 In at 2.09 Å, 2 Na at 2.37 Å
O ×1 at 0.9914 0.2721 0.6194; neighbours 1 P at 1.52 Å, 1 In at 2.11 Å, 1 Na at 2.86 Å
O ×1 at 0.9021 0.2041 0.9563; neighbours 1 P at 1.52 Å, 1 In at 2.13 Å, 1 Na at 2.40 Å
O ×1 at 0.0274 0.6884 0.3899; neighbours 1 P at 1.50 Å, 1 In at 2.05 Å
O ×1 at 0.1114 0.8014 0.0520; neighbours 1 P at 1.56 Å, 1 Nb at 2.03 Å, 1 Na at 2.39 Å
O ×1 at 0.9119 0.7657 0.7363; neighbours 1 Si at 1.59 Å, 1 In at 2.05 Å, 2 Na at 2.48 Å
O ×1 at 0.4229 0.7404 0.7555; neighbours 1 P at 1.56 Å, 1 Nb at 2.09 Å, 2 Na at 2.42–2.53 Å
O ×1 at 0.0652 0.2282 0.2527; neighbours 1 Si at 1.60 Å, 1 In at 2.11 Å, 2 Na at 2.33–2.41 Å
O ×1 at 0.5694 0.2679 0.2542; neighbours 1 P at 1.52 Å, 1 In at 2.16 Å, 2 Na at 2.40–2.46 Å
O ×1 at 0.7477 0.1378 0.5755; neighbours 1 Si at 1.63 Å, 1 In at 2.12 Å, 2 Na at 2.47–2.49 Å
O ×1 at 0.5408 0.3953 0.8747; neighbours 1 P at 1.50 Å, 1 In at 2.05 Å
O ×1 at 0.2106 0.8852 0.4568; neighbours 1 Si at 1.60 Å, 1 In at 2.07 Å, 1 Na at 2.38 Å
O ×1 at 0.4661 0.6127 0.0968; neighbours 1 P at 1.57 Å, 1 Nb at 1.93 Å
O ×1 at 0.7529 0.9748 0.9196; neighbours 1 Si at 1.60 Å, 1 In at 2.05 Å, 2 Na at 2.53 Å
O ×1 at 0.6062 0.5633 0.5410; neighbours 1 P at 1.53 Å, 1 In at 2.16 Å, 1 Na at 2.42 Å
O ×1 at 0.2652 0.9681 0.1126; neighbours 1 Si at 1.71 Å, 1 Nb at 1.86 Å, 1 Na at 2.89 Å
O ×1 at 0.3949 0.4752 0.4345; neighbours 1 P at 1.51 Å, 1 In at 2.11 Å, 1 Na at 2.28 Å
O ×1 at 0.0963 0.3977 0.7432; neighbours 1 P at 1.52 Å, 1 In at 2.16 Å, 2 Na at 2.39–2.42 Å
O ×1 at 0.2263 0.0751 0.7674; neighbours 1 P at 1.58 Å, 1 Nb at 2.05 Å, 3 Na at 2.55–2.65 Å
O ×1 at 0.9290 0.5940 0.2379; neighbours 1 P at 1.53 Å, 1 In at 2.16 Å, 2 Na at 2.38–2.44 Å
O ×1 at 0.7845 0.9105 0.2533; neighbours 1 P at 1.54 Å, 1 In at 2.24 Å, 3 Na at 2.39–2.50 Å
Volume 509.5 Å³ per formula unit, formation energy −101.79 eV per formula unit

### Na3InNbSi2PO12
Space group Cc (No. 9), 80 atoms in the conventional cell
Cell: a = 15.461 Å, b = 8.969 Å, c = 9.026 Å, β = 125.62 °
Na ×4 at 0.7373 0.7516 0.4891; neighbours 6 O at 2.44–2.66 Å
Na ×4 at 0.3273 0.9096 0.3910; neighbours 8 O at 2.36–2.87 Å
Na ×4 at 0.1751 0.4465 0.1041; neighbours 8 O at 2.37–3.03 Å
Nb ×4 at 0.3948 0.2573 0.3482; neighbours 6 O at 1.93–2.14 Å
In ×4 at 0.6044 0.7517 0.6524; neighbours 6 O at 1.98–2.19 Å
Si ×4 at 0.4995 0.0475 0.7412; neighbours 4 O at 1.58–1.70 Å
Si ×4 at 0.8510 0.0957 0.4653; neighbours 4 O at 1.56–1.68 Å
P ×4 at 0.1530 0.1024 0.0429; neighbours 4 O at 1.51–1.57 Å
O ×4 at 0.6749 0.6323 0.9035; neighbours 1 P at 1.51 Å, 1 In at 2.14 Å, 1 Na at 2.45 Å
O ×4 at 0.5854 0.9592 0.7313; neighbours 1 Si at 1.59 Å, 1 In at 2.07 Å, 2 Na at 2.41–2.80 Å
O ×4 at 0.4578 0.6764 0.5348; neighbours 1 Si at 1.56 Å, 1 In at 1.98 Å, 1 Na at 2.66 Å
O ×4 at 0.3324 0.3714 0.1276; neighbours 1 Si at 1.68 Å, 1 Nb at 1.93 Å, 1 Na at 2.41 Å
O ×4 at 0.4264 0.0784 0.2647; neighbours 1 Si at 1.70 Å, 1 Nb at 1.95 Å, 2 Na at 2.78–2.82 Å
O ×4 at 0.5407 0.3339 0.4751; neighbours 1 P at 1.57 Å, 1 Nb at 1.96 Å, 1 Na at 3.03 Å
O ×4 at 0.7610 0.8324 0.7704; neighbours 1 Si at 1.61 Å, 1 In at 2.13 Å, 3 Na at 2.37–2.45 Å
O ×4 at 0.5664 0.8434 0.4090; neighbours 1 Si at 1.58 Å, 1 In at 2.08 Å, 2 Na at 2.44 Å
O ×4 at 0.1659 0.0616 0.5880; neighbours 1 P at 1.51 Å, 1 In at 2.19 Å, 2 Na at 2.41–2.46 Å
O ×4 at 0.2328 0.1910 0.2202; neighbours 1 P at 1.55 Å, 1 Nb at 2.14 Å, 3 Na at 2.45–2.87 Å
O ×4 at 0.4123 0.1322 0.5476; neighbours 1 Si at 1.64 Å, 1 Nb at 2.00 Å, 2 Na at 2.36–2.66 Å
O ×4 at 0.8515 0.9140 0.4436; neighbours 1 Si at 1.64 Å, 1 Nb at 1.96 Å, 2 Na at 2.50–2.68 Å
Volume 254.4 Å³ per formula unit, formation energy −52.68 eV per formula unit

### Na8In3NbSi4P2O24
Space group P1 (No. 1), 126 atoms in the conventional cell
Cell: a = 9.059 Å, b = 9.064 Å, c = 21.816 Å, α = 90.02 °, β = 90.32 °, γ = 119.93 °
Na: neighbours 6 to 8 O at 2.27–3.05 Å
Nb: neighbours 6 O at 1.88–2.15 Å
In: neighbours 6 O at 2.02–2.29 Å
Si: neighbours 4 O at 1.58–1.68 Å
P: neighbours 4 O at 1.52–1.56 Å
O: neighbours 0 to 1 P at 1.52–1.56 Å, 0 to 1 In at 2.02–2.29 Å, 0 to 3 Na at 2.27–3.05 Å, 0 to 1 Si at 1.58–1.68 Å, 0 to 1 Nb at 1.88–2.15 Å
Volume 517.4 Å³ per formula unit, formation energy −108.45 eV per formula unit

### NaInNb3SiP5O24
Space group P1 (No. 1), 105 atoms in the conventional cell
Cell: a = 8.678 Å, b = 8.684 Å, c = 22.291 Å, α = 89.79 °, β = 89.91 °, γ = 60.04 °
Na: neighbours 6 O at 2.32–2.75 Å
Nb: neighbours 6 O at 1.86–2.07 Å
In: neighbours 6 O at 2.04–2.15 Å
Si: neighbours 4 O at 1.56–1.65 Å
P: neighbours 4 O at 1.49–1.57 Å
O: neighbours 0 to 1 P at 1.49–1.57 Å, 0 to 1 Nb at 1.86–2.07 Å, 0 to 1 Si at 1.56–1.65 Å, 0 to 1 In at 2.04–2.15 Å, 0 to 1 Na at 2.32–2.75 Å
Volume 485.1 Å³ per formula unit, formation energy −93.13 eV per formula unit

### Na3In2Nb2SiP5O24
Space group P1 (No. 1), 111 atoms in the conventional cell
Cell: a = 8.738 Å, b = 8.754 Å, c = 22.177 Å, α = 90.33 °, β = 90.34 °, γ = 119.89 °
Na: neighbours 6 to 8 O at 2.24–2.99 Å
Nb: neighbours 6 O at 1.86–2.08 Å
In: neighbours 6 O at 2.01–2.19 Å
Si: neighbours 4 O at 1.56–1.69 Å
P: neighbours 4 O at 1.48–1.59 Å
O: neighbours 0 to 1 P at 1.48–1.59 Å, 0 to 1 Nb at 1.86–2.08 Å, 0 to 2 Na at 2.24–2.99 Å, 0 to 1 Si at 1.56–1.69 Å, 0 to 1 In at 2.01–2.19 Å
Volume 490.2 Å³ per formula unit, formation energy −95.03 eV per formula unit

### Na5In3NbSiP5O24
Space group P1 (No. 1), 117 atoms in the conventional cell
Cell: a = 8.894 Å, b = 8.905 Å, c = 22.007 Å, α = 89.78 °, β = 89.64 °, γ = 60.06 °
Na: neighbours 5 to 9 O at 2.23–3.05 Å
Nb: neighbours 6 O at 1.85–2.06 Å
In: neighbours 6 O at 2.04–2.26 Å
Si: neighbours 4 O at 1.58–1.70 Å
P: neighbours 4 O at 1.49–1.58 Å
O: neighbours 0 to 1 P at 1.49–1.58 Å, 0 to 1 In at 2.04–2.26 Å, 0 to 3 Na at 2.23–3.05 Å, 0 to 1 Si at 1.58–1.70 Å, 0 to 1 Nb at 1.85–2.06 Å
Volume 503.5 Å³ per formula unit, formation energy −98.27 eV per formula unit

### Na3InNbSi2PO12
Space group Cc (No. 9), 240 atoms in the conventional cell
Cell: a = 15.439 Å, b = 26.891 Å, c = 8.865 Å, β = 124.38 °
Na ×4 at 0.7409 0.7497 0.4789; neighbours 6 O at 2.41–2.49 Å
Na ×4 at 0.2597 0.9114 0.5384; neighbours 6 O at 2.28–2.59 Å
Na ×4 at 0.2543 0.5791 0.5242; neighbours 6 O at 2.29–2.60 Å
Na ×4 at 0.5025 0.9632 0.7666; neighbours 7 O at 2.30–2.91 Å
Na ×4 at 0.5051 0.6289 0.7654; neighbours 8 O at 2.32–2.90 Å
Na ×4 at 0.0003 0.7940 0.7509; neighbours 7 O at 2.32–2.96 Å
Na ×4 at 0.6728 0.8558 0.6036; neighbours 8 O at 2.38–2.86 Å
Na ×4 at 0.6701 0.5235 0.6001; neighbours 9 O at 2.32–2.97 Å
Na ×4 at 0.8094 0.6918 0.8676; neighbours 7 O at 2.41–2.96 Å
Nb ×4 at 0.8958 0.7530 0.3505; neighbours 6 O at 1.89–2.15 Å
Nb ×4 at 0.3957 0.9172 0.3618; neighbours 6 O at 1.89–2.11 Å
Nb ×4 at 0.3948 0.5833 0.3520; neighbours 6 O at 1.88–2.15 Å
In ×4 at 0.1003 0.7516 0.1379; neighbours 6 O at 2.04–2.26 Å
In ×4 at 0.6053 0.9170 0.1463; neighbours 6 O at 2.01–2.19 Å
In ×4 at 0.6051 0.5831 0.1514; neighbours 6 O at 2.01–2.27 Å
Si ×4 at 0.6522 0.7011 0.0465; neighbours 4 O at 1.60–1.66 Å
Si ×4 at 0.1454 0.8716 0.0540; neighbours 4 O at 1.57–1.67 Å
Si ×4 at 0.1490 0.5379 0.0570; neighbours 4 O at 1.57–1.71 Å
Si ×4 at 0.3538 0.7009 0.4409; neighbours 4 O at 1.59–1.67 Å
Si ×4 at 0.8545 0.8688 0.4445; neighbours 4 O at 1.57–1.71 Å
Si ×4 at 0.8550 0.5323 0.4557; neighbours 4 O at 1.57–1.71 Å
P ×4 at 0.9903 0.6806 0.7299; neighbours 4 O at 1.48–1.58 Å
P ×4 at 0.5031 0.8466 0.7483; neighbours 4 O at 1.51–1.56 Å
P ×4 at 0.4983 0.5151 0.7356; neighbours 4 O at 1.50–1.58 Å
O ×4 at 0.8564 0.8070 0.4484; neighbours 1 Si at 1.66 Å, 1 Nb at 1.96 Å, 2 Na at 2.35–2.49 Å
O ×4 at 0.3523 0.9701 0.4608; neighbours 1 Si at 1.67 Å, 1 Nb at 1.98 Å, 3 Na at 2.38–2.83 Å
O ×4 at 0.3480 0.6404 0.4345; neighbours 1 Si at 1.63 Å, 1 Nb at 2.00 Å, 3 Na at 2.56–2.64 Å
O ×4 at 0.1520 0.8123 0.0398; neighbours 1 Si at 1.61 Å, 1 In at 2.20 Å, 3 Na at 2.35–2.53 Å
O ×4 at 0.6508 0.9791 0.0524; neighbours 1 Si at 1.58 Å, 1 In at 2.15 Å, 2 Na at 2.30–2.35 Å
O ×4 at 0.6612 0.6425 0.0813; neighbours 1 Si at 1.60 Å, 1 In at 2.07 Å, 2 Na at 2.28–2.48 Å
O ×4 at 0.5665 0.8190 0.6929; neighbours 1 P at 1.51 Å, 1 In at 2.10 Å, 1 Na at 2.40 Å
O ×4 at 0.0522 0.9887 0.6609; neighbours 1 P at 1.50 Å, 1 In at 2.12 Å, 1 Na at 2.36 Å
O ×4 at 0.0362 0.6485 0.6559; neighbours 1 P at 1.48 Å, 1 In at 2.09 Å
O ×4 at 0.4465 0.8095 0.7982; neighbours 1 P at 1.55 Å, 1 Nb at 2.02 Å
O ×4 at 0.9453 0.9761 0.7924; neighbours 1 P at 1.58 Å, 1 Nb at 1.98 Å, 1 Na at 2.97 Å
O ×4 at 0.9304 0.6483 0.7917; neighbours 1 P at 1.58 Å, 1 Nb at 2.04 Å, 1 Na at 2.59 Å
O ×4 at 0.7528 0.7291 0.2244; neighbours 1 Si at 1.64 Å, 1 Nb at 1.94 Å, 1 Na at 2.43 Å
O ×4 at 0.2481 0.8918 0.2521; neighbours 1 Si at 1.66 Å, 1 Nb at 2.03 Å, 3 Na at 2.43–2.57 Å
O ×4 at 0.2501 0.5613 0.2489; neighbours 1 Si at 1.65 Å, 1 Nb at 1.97 Å, 2 Na at 2.45–2.52 Å
O ×4 at 0.2531 0.7233 0.2583; neighbours 1 Si at 1.60 Å, 1 In at 2.11 Å, 3 Na at 2.44–2.48 Å
O ×4 at 0.7537 0.8874 0.2609; neighbours 1 Si at 1.57 Å, 1 In at 2.07 Å, 1 Na at 2.29 Å
O ×4 at 0.7530 0.5481 0.2653; neighbours 1 Si at 1.58 Å, 1 In at 2.13 Å, 2 Na at 2.32–2.34 Å
O ×4 at 0.6533 0.7077 0.8682; neighbours 1 Si at 1.60 Å, 1 In at 2.04 Å, 2 Na at 2.45–2.86 Å
O ×4 at 0.1466 0.9041 0.9074; neighbours 1 Si at 1.57 Å, 1 In at 2.01 Å, 1 Na at 2.48 Å
O ×4 at 0.1488 0.5653 0.9008; neighbours 1 Si at 1.57 Å, 1 In at 2.01 Å, 1 Na at 2.67 Å
O ×4 at 0.3693 0.7154 0.6380; neighbours 1 Si at 1.67 Å, 1 Nb at 1.89 Å, 1 Na at 2.90 Å
O ×4 at 0.8638 0.8825 0.6416; neighbours 1 Si at 1.71 Å, 1 Nb at 1.88 Å, 2 Na at 2.86–2.96 Å
O ×4 at 0.8631 0.5487 0.6496; neighbours 1 Si at 1.71 Å, 1 Nb at 1.89 Å, 2 Na at 2.84–2.91 Å
O ×4 at 0.5425 0.7243 0.0117; neighbours 1 Si at 1.66 Å, 1 Nb at 1.97 Å, 1 Na at 2.59 Å
O ×4 at 0.0362 0.8902 0.0342; neighbours 1 Si at 1.67 Å, 1 Nb at 1.97 Å, 2 Na at 2.41–2.94 Å
O ×4 at 0.0386 0.5612 0.0314; neighbours 1 Si at 1.71 Å, 1 Nb at 1.93 Å, 2 Na at 2.53–2.86 Å
O ×4 at 0.4518 0.7235 0.4500; neighbours 1 Si at 1.59 Å, 1 In at 2.04 Å, 2 Na at 2.32–2.96 Å
O ×4 at 0.9591 0.8871 0.4691; neighbours 1 Si at 1.58 Å, 1 In at 2.05 Å, 1 Na at 2.32 Å
O ×4 at 0.9597 0.5483 0.4786; neighbours 1 Si at 1.57 Å, 1 In at 2.09 Å, 1 Na at 2.34 Å
O ×4 at 0.9115 0.7176 0.5824; neighbours 1 P at 1.54 Å, 1 Nb at 2.15 Å, 2 Na at 2.41–2.45 Å
O ×4 at 0.4120 0.8746 0.5766; neighbours 1 P at 1.56 Å, 1 Nb at 2.11 Å, 3 Na at 2.39–2.79 Å
O ×4 at 0.4125 0.5492 0.5869; neighbours 1 P at 1.54 Å, 1 Nb at 2.15 Å, 2 Na at 2.32–2.57 Å
O ×4 at 0.0772 0.7104 0.8952; neighbours 1 P at 1.54 Å, 1 In at 2.26 Å, 3 Na at 2.38–2.53 Å
O ×4 at 0.5718 0.8848 0.8913; neighbours 1 P at 1.51 Å, 1 In at 2.19 Å, 2 Na at 2.34–2.55 Å
O ×4 at 0.5797 0.5458 0.9002; neighbours 1 P at 1.52 Å, 1 In at 2.27 Å, 3 Na at 2.40–2.59 Å
Volume 253.1 Å³ per formula unit, formation energy −52.80 eV per formula unit